Crystal structures (computed, machine-learned potential, ±0.05 eV/atom)

Li8ZrO6
Space group R-3 (No. 148), 45 atoms in the conventional cell
Cell: a = 5.443 Å, c = 15.361 Å
Li ×18 at 0.9586 0.6482 0.5447; neighbours 4 O at 1.87–1.99 Å
Li ×6 at 0.0000 0.0000 0.6553; neighbours 6 O at 2.13–2.39 Å
Zr ×3 at 0.3333 0.6667 0.6667; neighbours 6 O at 2.11 Å
O ×18 at 0.9727 0.6502 0.4149; neighbours 6 Li at 1.87–2.39 Å, 1 Zr at 2.11 Å
Volume 131.4 Å³ per formula unit, formation energy -2.463 eV/atom
Same arrangement of atoms: Li8MnO6, Li8SnO6, Li8SbS6, Li8TbO6

---

GaBr3
Space group P2_1/c (No. 14), 16 atoms in the conventional cell
Cell: a = 8.774 Å, b = 5.541 Å, c = 10.856 Å, β = 107.75 °
Ga ×4 at 0.7980 0.9985 0.9500; neighbours 4 Br at 2.26–2.45 Å
Br ×4 at 0.6689 0.2507 0.7885; neighbours 1 Ga at 2.26 Å
Br ×4 at 0.6696 0.7450 0.0479; neighbours 1 Ga at 2.26 Å
Br ×4 at 0.9992 0.2248 0.1166; neighbours 2 Ga at 2.45 Å
Volume 125.7 Å³ per formula unit, formation energy -0.967 eV/atom

---

LiMnF3
Space group Cmmm (No. 65), 20 atoms in the conventional cell
Cell: a = 7.386 Å, b = 10.124 Å, c = 3.181 Å
Li ×2 at 0.5000 0.0000 0.0000; neighbours 4 F at 1.85 Å
Li ×2 at 0.5000 0.5000 0.0000; neighbours 4 F at 2.12 Å
Mn ×4 at 0.7500 0.7500 0.5000; neighbours 6 F at 2.08–2.17 Å
F ×8 at 0.3220 0.1283 0.0000; neighbours 1 Li at 1.85 Å, 2 Mn at 2.08 Å
F ×4 at 0.5000 0.6380 0.5000; neighbours 2 Li at 2.12 Å, 2 Mn at 2.17 Å
Volume 59.5 Å³ per formula unit, formation energy -2.985 eV/atom

---

MgHf
Space group P4/mmm (No. 123), 2 atoms in the conventional cell
Cell: a = 3.111 Å, c = 4.421 Å
Hf ×1 at 0.5000 0.5000 0.5000; neighbours 4 Hf at 3.11 Å, 8 Mg at 3.12 Å
Mg ×1 at 0.0000 0.0000 0.0000; neighbours 4 Mg at 3.11 Å, 8 Hf at 3.12 Å
Volume 42.8 Å³ per formula unit, formation energy 0.190 eV/atom
Same arrangement of atoms: CrPt, CoNi, SrCa, FePd

* * *

Polymorphs of MgZr3 (±3 kJ/mol)

a) P6_3/mmc, 89.1 Å³ per formula unit, energy above the lowest 7.0 kJ/mol
   Mg: 12 Zr at 3.14–3.16 Å
   Zr: 8 Zr at 3.11–3.21 Å, 4 Mg at 3.14–3.16 Å

b) Pm-3m, 88.6 Å³ per formula unit, energy above the lowest 0.0 kJ/mol
   Mg: 12 Zr at 3.15 Å
   Zr: 8 Zr at 3.15 Å, 4 Mg at 3.15 Å

c) I4/mmm, 88.9 Å³ per formula unit, energy above the lowest 0.1 kJ/mol
   Mg: 12 Zr at 3.13–3.17 Å
   Zr: 4 Mg at 3.13 Å, 8 Zr at 3.17 Å
   Zr: 8 Zr at 3.13–3.17 Å, 4 Mg at 3.17 Å

* * *

Crystal structures (±0.05 eV/atom)

MgZr
Space group R-3m (No. 166), 6 atoms in the conventional cell
Cell: a = 3.076 Å, c = 16.313 Å
Mg ×3 at 0.0000 0.0000 0.0000; neighbours 6 Mg at 3.08 Å, 6 Zr at 3.25 Å
Zr ×3 at 0.6667 0.3333 0.8333; neighbours 6 Zr at 3.08 Å, 6 Mg at 3.25 Å
Volume 44.6 Å³ per formula unit, formation energy 0.096 eV/atom

Cs2AgF4
Space group Cmce (No. 64), 28 atoms in the conventional cell
Cell: a = 14.126 Å, b = 6.424 Å, c = 6.423 Å
Cs ×8 at 0.8569 0.5000 0.0000; neighbours 9 F at 2.94–3.21 Å
Ag ×4 at 0.5000 0.5000 0.0000; neighbours 6 F at 2.07–2.48 Å
F ×8 at 0.6487 0.5000 0.0000; neighbours 1 Ag at 2.10 Å, 5 Cs at 2.94–3.21 Å
F ×8 at 0.5000 0.2727 0.7727; neighbours 2 Ag at 2.07–2.48 Å, 4 Cs at 3.05 Å
Volume 145.7 Å³ per formula unit, formation energy -2.249 eV/atom

* * *

Polymorphs of ZrMn2 (±0.5 kcal/mol)

A) Fd-3m, 44.6 Å³ per formula unit, energy above the lowest 0.5 kcal/mol; a = 7.094 Å; origin choice 2
   Zr (0.625, 0.125, 0.625): 12 Mn at 2.94 Å, 4 Zr at 3.07 Å
   Mn (0.750, 0.500, 0.750): 6 Mn at 2.51 Å, 6 Zr at 2.94 Å

B) P6_3/mmc, 44.6 Å³ per formula unit, energy above the lowest 0.0 kcal/mol; a = 5.001 Å, c = 8.235 Å
   Zr (0.333, 0.667, 0.063): 12 Mn at 2.93 Å, 4 Zr at 3.07 Å
   Mn (0.000, 0.000, 0.500): 6 Mn at 2.53 Å, 6 Zr at 2.93 Å
   Mn (0.170, 0.340, 0.750): 6 Mn at 2.45–2.55 Å, 6 Zr at 2.94 Å

C) P6_3/mmc, 44.6 Å³ per formula unit, energy above the lowest 0.2 kcal/mol; a = 5.005 Å, c = 16.449 Å
   Zr (0.000, 0.000, 0.093): 12 Mn at 2.94 Å, 4 Zr at 3.07 Å
   Zr (0.333, 0.667, 0.844): 12 Mn at 2.93–2.95 Å, 4 Zr at 3.07–3.09 Å
   Mn (0.333, 0.667, 0.126): 6 Mn at 2.52 Å, 6 Zr at 2.93 Å
   Mn (0.500, 0.000, 0.000): 6 Mn at 2.50–2.53 Å, 6 Zr at 2.94 Å
   Mn (0.163, 0.326, 0.250): 6 Mn at 2.45–2.56 Å, 6 Zr at 2.94 Å

* * *

Polymorphs of ZrMn3 (±3 kJ/mol)

1) P6_3/mmc, 64.6 Å³ per formula unit, relative energy 65.3 kJ/mol; a = 5.708 Å, c = 4.577 Å
   Zr (0.667, 0.333, 0.250): 12 Mn at 2.86 Å, 6 Zr at 4.01 Å
   Mn (0.319, 0.159, 0.750): 8 Mn at 2.73–2.98 Å, 4 Zr at 2.86 Å
2) P3m1, 57.5 Å³ per formula unit, relative energy 0.0 kJ/mol; a = 4.944 Å, c = 8.142 Å
   Zr (0.000, 0.000, 0.557): 15 Mn at 2.84–3.01 Å, 1 Zr at 3.08 Å
   Zr (0.000, 0.000, 0.936): 12 Mn at 2.90–2.94 Å, 4 Zr at 3.06–3.08 Å
   Zr (0.333, 0.667, 0.071): 13 Mn at 2.88–2.99 Å, 3 Zr at 3.06 Å
   Mn (0.667, 0.333, 0.499): 9 Mn at 2.47–2.90 Å, 3 Zr at 2.89 Å
   Mn (0.667, 0.333, 0.999): 6 Mn at 2.53 Å, 6 Zr at 2.90 Å
   Mn (0.326, 0.163, 0.253): 8 Mn at 2.42–2.90 Å, 4 Zr at 2.84–2.94 Å
   Mn (0.010, 0.505, 0.747): 7 Mn at 2.40–2.87 Å, 5 Zr at 2.91–2.98 Å
   Mn (0.333, 0.667, 0.438): 12 Mn at 2.87–2.90 Å, 4 Zr at 2.99–3.01 Å

* * *

Polymorphs of MnZrO3 (±7 meV/atom)

1) R-3, 60.9 Å³ per formula unit, energy above the lowest 14 meV/atom
   Zr: 6 O at 2.03–2.18 Å
   Mn: 6 O at 2.14–2.30 Å
   O: 2 Zr at 2.03–2.18 Å, 2 Mn at 2.14–2.30 Å

2) R3c, 60.3 Å³ per formula unit, energy above the lowest 0 meV/atom
   Zr: 6 O at 2.04–2.17 Å
   Mn: 6 O at 2.11–2.32 Å
   O: 2 Zr at 2.04–2.17 Å, 2 Mn at 2.11–2.32 Å

* * *

Polymorphs of Mg14ZrMn (±2 kcal/mol)

A) Amm2, 353.2 Å³ per formula unit, relative energy 0.0 kcal/mol; a = 10.135 Å, b = 6.285 Å, c = 11.088 Å
   Mg: 8 to 12 Mg at 3.07–3.24 Å, 0 to 2 Mn at 3.04–3.27 Å, 0 to 2 Zr at 3.08–3.21 Å
   Zr: 10 Mg at 3.08–3.21 Å, 2 Mn at 3.14 Å
   Mn: 10 Mg at 3.04–3.27 Å, 2 Zr at 3.14 Å
B) P-6m2, 353.2 Å³ per formula unit, relative energy 2.4 kcal/mol; a = 6.360 Å, c = 10.082 Å
   Mg: 10 to 12 Mg at 3.09–3.27 Å, 0 to 2 Mn at 3.07–3.18 Å, 0 to 2 Zr at 3.11–3.18 Å
   Zr: 12 Mg at 3.11–3.18 Å
   Mn: 12 Mg at 3.07–3.18 Å

* * *

Polymorphs of Zr3Mn (±7 meV/atom)

a) I4/mmm, 84.4 Å³ per formula unit, relative energy 4 meV/atom; a = 4.327 Å, c = 9.021 Å
   Zr (0.500, 0.000, 0.750): 12 Zr at 3.06–4.33 Å, 4 Mn at 3.13 Å
   Zr (0.000, 0.000, 0.500): 4 Mn at 3.06 Å, 12 Zr at 3.13–4.33 Å
   Mn (0.000, 0.000, 0.000): 12 Zr at 3.06–3.13 Å

b) Pm-3m, 84.4 Å³ per formula unit, relative energy 0 meV/atom; a = 4.386 Å
   Zr (0.500, 0.000, 0.000): 4 Mn at 3.10 Å, 8 Zr at 3.10 Å
   Mn (0.500, 0.500, 0.500): 12 Zr at 3.10 Å

* * *

Crystal structures (±0.05 eV/atom)

### ZrMn2
Space group Fd-3m (No. 227), 24 atoms in the conventional cell, origin choice 2
Cell: a = 7.094 Å
Zr ×8 at 0.6250 0.1250 0.6250
Mn ×16 at 0.7500 0.5000 0.7500
Volume 44.6 Å³ per formula unit, formation energy -0.209 eV/atom

---

### Zr3Mn
Space group Pm-3m (No. 221), 4 atoms in the conventional cell
Cell: a = 4.386 Å
Zr ×3 at 0.5000 0.0000 0.0000
Mn ×1 at 0.5000 0.5000 0.5000
Volume 84.4 Å³ per formula unit, formation energy 0.074 eV/atom

---

### Mo
Space group P2_1/c (No. 14), 16 atoms in the conventional cell
Cell: a = 7.589 Å, b = 2.681 Å, c = 13.402 Å, β = 100.43 °
Mo ×4 at 0.9413 0.8333 0.5830
Mo ×4 at 0.8244 0.5727 0.7501
Mo ×4 at 0.7197 0.9980 0.9168
Mo ×4 at 0.6048 0.3399 0.0868
Volume 16.8 Å³ per formula unit, formation energy 0.436 eV/atom

---

### Mo
Space group Im-3m (No. 229), 2 atoms in the conventional cell
Cell: a = 3.142 Å
Mo ×2 at 0.0000 0.0000 0.0000
Volume 15.5 Å³ per formula unit, formation energy 0.000 eV/atom

---

### Mo
Space group P-1 (No. 2), 16 atoms in the conventional cell
Cell: a = 5.206 Å, b = 5.264 Å, c = 9.616 Å, α = 105.80 °, β = 90.06 °, γ = 90.18 °
Mo ×2 at 0.1197 0.3989 0.5985
Mo ×2 at 0.6215 0.1019 0.4021
Mo ×2 at 0.3834 0.3008 0.8451
Mo ×2 at 0.8870 0.1985 0.1541
Mo ×2 at 0.8768 0.9774 0.6479
Mo ×2 at 0.3769 0.5217 0.3516
Mo ×2 at 0.8814 0.3305 0.9001
Mo ×2 at 0.3843 0.1697 0.0997
Volume 15.8 Å³ per formula unit, formation energy 0.323 eV/atom

---

### Mo3N2
Space group Amm2 (No. 38), 10 atoms in the conventional cell
Cell: a = 3.994 Å, b = 5.764 Å, c = 6.000 Å
Mo ×2 at 0.0000 0.0000 0.0355
Mo ×4 at 0.5000 0.2257 0.2430
N ×2 at 0.5000 0.0000 0.5131
N ×2 at 0.5000 0.0000 0.9669
Volume 69.1 Å³ per formula unit, formation energy 0.265 eV/atom

---

### Mo2N
Space group I4_1/amd (No. 141), 12 atoms in the conventional cell, origin choice 2
Cell: a = 4.236 Å, c = 7.959 Å
Mo ×8 at 0.5000 0.2500 0.8631
N ×4 at 0.0000 0.7500 0.6250
Volume 35.7 Å³ per formula unit, formation energy -0.293 eV/atom

---

### MoN
Space group P6_3/mmc (No. 194), 4 atoms in the conventional cell
Cell: a = 2.840 Å, c = 5.653 Å
Mo ×2 at 0.0000 0.0000 0.0000
N ×2 at 0.6667 0.3333 0.2500
Volume 19.7 Å³ per formula unit, formation energy -0.422 eV/atom

* * *

Polymorphs of Mg6ZrMo (±1.2 kcal/mol)

A) Amm2, 165.9 Å³ per formula unit, relative energy 0.0 kcal/mol
   Mg: 8 Mg at 2.94–3.27 Å, 2 Zr at 2.96–3.38 Å, 2 Mo at 3.19 Å
   Mg: 10 Mg at 3.00–3.27 Å, 2 Zr at 3.05 Å
   Mg: 8 Mg at 2.94–3.20 Å, 2 Mo at 2.96–3.39 Å, 2 Zr at 3.19 Å
   Mg: 10 Mg at 3.00–3.20 Å, 2 Mo at 3.04 Å
   Zr: 2 Mo at 2.72 Å, 10 Mg at 2.96–3.38 Å
   Mo: 2 Zr at 2.72 Å, 10 Mg at 2.96–3.39 Å
B) Amm2, 164.7 Å³ per formula unit, relative energy 10.6 kcal/mol
   Mg: 8 Mg at 2.91–3.18 Å, 2 Mo at 3.14–3.20 Å, 2 Zr at 3.16 Å
   Mg: 8 Mg at 2.83–3.42 Å, 2 Mo at 3.05 Å, 2 Zr at 3.10 Å
   Mg: 10 Mg at 2.92–3.23 Å, 2 Zr at 3.03 Å
   Mg: 10 Mg at 2.91–3.42 Å, 2 Mo at 2.96 Å
   Zr: 2 Mo at 2.91 Å, 10 Mg at 3.03–3.17 Å
   Mo: 2 Zr at 2.91 Å, 10 Mg at 2.96–3.20 Å